Crystal structure (calculated, from a machine-learned potential, ±4 kJ/mol per atom)

### ThCl
Space group P6_3mc (No. 186), 4 atoms in the conventional cell
Cell: a = 3.557 Å, c = 9.965 Å
Th ×2; neighbours 4 Cl at 2.84–2.97 Å
Cl ×2; neighbours 4 Th at 2.84–2.97 Å
Volume 54.6 Å³ per formula unit, formation energy -230 kJ/mol

* * *

Lowest-energy products of mixtures of solids, 0 K

ThCl4 + Re: no products of lower energy found

CdBr2 + Sn: no products of lower energy found

2 ZnI2 + Th ⟶ 2 Zn + ThI4
Formation energies (eV): ZnI2 -2.25; Th 0.00; Zn 0.00; ThI4 -6.94.
ΔE = 2×(0.00) + 1×(-6.94) − 2×(-2.25) − 1×(0.00) = -2.44 ± 0.14 eV

* * *

ThCl4 + NaCl: no products of lower energy found

PtO2 + Th = Pt + ThO2
Formation energies (eV): PtO2 -1.72; Th 0.00; Pt 0.00; ThO2 -12.79.
ΔE = 1×(0.00) + 1×(-12.79) − 1×(-1.72) − 1×(0.00) = -11.07 ± 0.08 eV

In2S3 + 7 Pd = 2 Pd2In + 3 PdS
Formation energies (eV): In2S3 -3.71; Pd 0.00; Pd2In -1.96; PdS -0.88.
ΔE = 2×(-1.96) + 3×(-0.88) − 1×(-3.71) − 7×(0.00) = -2.85 ± 0.4 eV

CCl4 + LiCl: no products of lower energy found

WS2 + La2S3: no products of lower energy found

3 ZnSe + 2 La = 3 Zn + La2Se3
Formation energies (eV): ZnSe -1.846; La 0.000; Zn 0.000; La2Se3 -11.515.
ΔE = 3×(0.000) + 1×(-11.515) − 3×(-1.846) − 2×(0.000) ≈ -5.98 ± 0.3 eV

* * *

ThCl4 + CoCl2: no products of lower energy found
3 NiTe + 2 Y -> 3 Ni + Y2Te3   -6.70 ± 0.3 eV
BeF2 + 2 K -> Be + 2 KF   -1.05 ± 0.1 eV
TiF4 + SbF3: no products of lower energy found

* * *

3 ThCl4 + 4 Dy ⟶ 3 Th + 4 DyCl3   -446 ± 40 kJ/mol
LuBr3 + PmBr3: no products of lower energy found
BCl3 + GaCl3: no products of lower energy found
Pm2S3 + SrS: no products of lower energy found

* * *

Polymorphs of ThCl4 (±3 kJ/mol)

A) I4_1/a, 130.8 Å³ per formula unit, relative energy 0.0 kJ/mol
   Th: 8 Cl at 2.76–2.84 Å
   Cl: 2 Th at 2.76–2.84 Å

B) I4_1/amd, 133.5 Å³ per formula unit, relative energy 6.9 kJ/mol
   Th: 8 Cl at 2.72–2.89 Å
   Cl: 2 Th at 2.72–2.89 Å